## Relaxed crystal structures (computed, machine-learned potential, ±0.03 eV per atom)

MnTiO3
Space group Pnma (No. 62), 20 atoms in the conventional cell
Cell: a = 5.324 Å, b = 7.456 Å, c = 5.130 Å
Ti ×4 at 0.0000 0.0000 0.0000
Mn ×4 at 0.5537 0.7500 0.0133
O ×4 at 0.5443 0.2500 0.3859
O ×8 at 0.8055 0.5600 0.3099
Volume 50.9 Å³ per formula unit, formation energy -14.07 eV per formula unit

MnTi2O4
Space group Fd-3m (No. 227), 56 atoms in the conventional cell, origin choice 2
Cell: a = 8.578 Å
Ti ×16 at 0.0000 0.2500 0.7500
Mn ×8 at 0.6250 0.1250 0.6250
O ×32 at 0.2382 0.0118 0.5118
Volume 78.9 Å³ per formula unit, formation energy -19.85 eV per formula unit

Mn9TiO20
Space group C2/m (No. 12), 120 atoms in the conventional cell
Cell: a = 9.866 Å, b = 5.666 Å, c = 23.491 Å, β = 97.85 °
Ti ×2 at 0.0000 0.5000 0.5000
Ti ×2 at 0.5000 0.0000 0.0000
Mn ×4 at 0.2038 0.5000 0.6000
Mn ×4 at 0.2500 0.2500 0.5000
Mn ×8 at 0.3468 0.7498 0.3006
Mn ×4 at 0.0969 0.0000 0.3007
Mn ×8 at 0.4495 0.7502 0.1020
Mn ×4 at 0.1993 0.5000 0.1020
Mn ×4 at 0.3982 0.5000 0.2014
O ×8 at 0.1120 0.2739 0.5485
O ×4 at 0.4271 0.0000 0.3478
O ×4 at 0.3327 0.5000 0.5466
O ×4 at 0.1559 0.5000 0.4576
O ×8 at 0.4890 0.7236 0.2538
O ×8 at 0.2045 0.7771 0.3476
O ×8 at 0.3074 0.7230 0.1490
O ×4 at 0.0294 0.0000 0.1492
O ×4 at 0.3523 0.5000 0.0603
O ×4 at 0.2498 0.0000 0.2590
O ×4 at 0.2665 0.5000 0.2536
O ×4 at 0.4440 0.5000 0.3423
O ×4 at 0.0465 0.5000 0.1436
O ×8 at 0.0927 0.7262 0.0554
O ×4 at 0.1325 0.5000 0.9449
Volume 325.2 Å³ per formula unit, formation energy -56.41 eV per formula unit

Mn3TiO8
Space group R-3m (No. 166), 36 atoms in the conventional cell
Cell: a = 5.771 Å, c = 13.328 Å
Ti ×3 at 0.0000 0.0000 0.0000
Mn ×9 at 0.1667 0.3333 0.3333
O ×6 at 0.0000 0.0000 0.7381
O ×18 at 0.8370 0.6741 0.4047
Volume 128.1 Å³ per formula unit, formation energy -25.00 eV per formula unit

MnTiO4
Space group I-4m2 (No. 119), 12 atoms in the conventional cell
Cell: a = 3.734 Å, c = 9.267 Å
Ti ×2 at 0.5000 0.5000 0.0000
Mn ×2 at 0.5000 0.0000 0.7500
O ×4 at 0.5000 0.5000 0.2124
O ×4 at 0.0000 0.5000 0.0474
Volume 64.6 Å³ per formula unit, formation energy -14.94 eV per formula unit

Mn5TiO12
Space group C2/m (No. 12), 36 atoms in the conventional cell
Cell: a = 4.967 Å, b = 8.633 Å, c = 9.053 Å, β = 90.20 °
Ti ×2 at 0.0000 0.0000 0.5000
Mn ×4 at 0.5000 0.3332 0.0000
Mn ×4 at 0.0000 0.3333 0.5000
Mn ×2 at 0.0000 0.5000 0.0000
O ×8 at 0.6710 0.3294 0.6065
O ×8 at 0.6658 0.1666 0.8961
O ×4 at 0.3345 0.5000 0.1047
O ×4 at 0.1594 0.5000 0.6067
Volume 194.1 Å³ per formula unit, formation energy -35.59 eV per formula unit

Mn5Ti3O16
Space group Cm (No. 8), 48 atoms in the conventional cell
Cell: a = 9.958 Å, b = 5.769 Å, c = 8.691 Å, β = 90.89 °
Ti ×4 at 0.0788 0.2495 0.7939
Ti ×2 at 0.6609 0.5000 0.2970
Mn ×2 at 0.1686 0.5000 0.5162
Mn ×2 at 0.3296 0.5000 0.7882
Mn ×2 at 0.8331 0.5000 0.0193
Mn ×4 at 0.9136 0.2516 0.2896
O ×4 at 0.0853 0.2558 0.3982
O ×2 at 0.0253 0.5000 0.6531
O ×2 at 0.1715 0.5000 0.9034
O ×2 at 0.4958 0.5000 0.6820
O ×2 at 0.4940 0.5000 0.1822
O ×4 at 0.2429 0.2874 0.6564
O ×2 at 0.6733 0.5000 0.8973
O ×2 at 0.3332 0.5000 0.3962
O ×4 at 0.7637 0.2828 0.1568
O ×2 at 0.8381 0.5000 0.4011
O ×4 at 0.9150 0.2565 0.8984
O ×2 at 0.9777 0.5000 0.1618
Volume 249.6 Å³ per formula unit, formation energy -54.92 eV per formula unit

MnTiO3
Space group C2/m (No. 12), 20 atoms in the conventional cell
Cell: a = 11.723 Å, b = 3.216 Å, c = 5.901 Å, β = 102.12 °
Ti ×4 at 0.8713 0.0000 0.0731
Mn ×4 at 0.6088 0.0000 0.3853
O ×4 at 0.8975 0.5000 0.2827
O ×4 at 0.7891 0.5000 0.8678
O ×4 at 0.5509 0.5000 0.1905
Volume 54.4 Å³ per formula unit, formation energy -13.30 eV per formula unit

---

## Relaxed crystal structures (±0.03 eV/atom)

### Mn3Ti5O16
Space group Cm (No. 8), 48 atoms in the conventional cell
Cell: a = 9.982 Å, b = 5.781 Å, c = 8.896 Å, β = 91.27 °
Ti ×2 at 0.1629 0.0000 0.2869; neighbours 6 O at 1.90–2.01 Å, 4 Mn at 2.88 Å
Ti ×4 at 0.5778 0.2469 0.7854; neighbours 6 O at 1.90–1.99 Å, 1 Ti at 2.86 Å, 2 Mn at 2.87–2.90 Å
Ti ×2 at 0.6742 0.0000 0.5051; neighbours 6 O at 1.89–2.08 Å
Ti ×2 at 0.3322 0.0000 0.0078; neighbours 6 O at 1.87–2.04 Å
Mn ×2 at 0.8273 0.0000 0.7897; neighbours 6 O at 1.86–1.96 Å, 4 Ti at 2.87–2.90 Å
Mn ×4 at 0.4150 0.2449 0.2884; neighbours 6 O at 1.86–1.96 Å, 2 Ti at 2.88 Å
O ×4 at 0.5861 0.2481 0.4000; neighbours 2 Ti at 1.92–1.94 Å, 1 Mn at 1.96 Å
O ×2 at 0.5203 0.0000 0.6588; neighbours 3 Ti at 1.90–2.08 Å
O ×2 at 0.6694 0.0000 0.9005; neighbours 1 Mn at 1.88 Å, 2 Ti at 1.97 Å
O ×2 at 0.9930 0.0000 0.6831; neighbours 2 Ti at 1.91 Å, 1 Mn at 1.92 Å
O ×2 at 0.9945 0.0000 0.1838; neighbours 1 Ti at 1.90 Å, 2 Mn at 1.92 Å
O ×4 at 0.7420 0.2150 0.6640; neighbours 1 Mn at 1.86 Å, 2 Ti at 1.99 Å
O ×2 at 0.1699 0.0000 0.8990; neighbours 3 Ti at 1.87–1.99 Å
O ×2 at 0.8356 0.0000 0.3975; neighbours 1 Ti at 1.89 Å, 2 Mn at 1.94 Å
O ×4 at 0.2636 0.2196 0.1631; neighbours 1 Mn at 1.86 Å, 2 Ti at 1.97–2.01 Å
O ×2 at 0.3399 0.0000 0.3989; neighbours 2 Mn at 1.89 Å, 1 Ti at 2.01 Å
O ×4 at 0.4160 0.2476 0.9008; neighbours 2 Ti at 1.92 Å, 1 Mn at 1.96 Å
O ×2 at 0.4799 0.0000 0.1697; neighbours 2 Mn at 1.89 Å, 1 Ti at 2.04 Å
Volume 256.6 Å³ per formula unit, formation energy -2.637 eV/atom

---

### Mn2TiO6
Space group C2/m (No. 12), 18 atoms in the conventional cell
Cell: a = 12.178 Å, b = 2.900 Å, c = 5.559 Å, β = 99.82 °
Ti ×2 at 0.0000 0.0000 0.5000; neighbours 6 O at 1.94–1.97 Å
Mn ×4 at 0.8321 0.5000 0.1646; neighbours 6 O at 1.90–1.91 Å
O ×4 at 0.8375 0.0000 0.3897; neighbours 2 Mn at 1.91 Å, 1 Ti at 1.97 Å
O ×4 at 0.6754 0.5000 0.0626; neighbours 3 Mn at 1.90–1.91 Å
O ×4 at 0.5100 0.0000 0.7354; neighbours 1 Mn at 1.91 Å, 2 Ti at 1.94 Å
Volume 96.7 Å³ per formula unit, formation energy -2.197 eV/atom

---

### Mn2TiO6
Space group Cmce (No. 64), 36 atoms in the conventional cell
Cell: a = 8.686 Å, b = 4.997 Å, c = 9.101 Å
Ti ×4 at 0.0000 0.5000 0.0000; neighbours 6 O at 1.96 Å, 6 Mn at 2.89 Å
Mn ×8 at 0.6667 0.0000 0.5000; neighbours 6 O at 1.90 Å, 3 Ti at 2.89 Å
O ×16 at 0.6704 0.8297 0.1047; neighbours 2 Mn at 1.90 Å, 1 Ti at 1.96 Å
O ×8 at 0.0000 0.6586 0.6052; neighbours 2 Mn at 1.91 Å, 1 Ti at 1.96 Å
Volume 98.8 Å³ per formula unit, formation energy -2.188 eV/atom

---

### MnTiV4O12
Space group C2 (No. 5), 36 atoms in the conventional cell
Cell: a = 10.552 Å, b = 8.857 Å, c = 5.536 Å, β = 109.30 °
Ti ×2 at 0.0000 0.0567 0.0000; neighbours 6 O at 1.82–2.09 Å
Mn ×2 at 0.0000 0.8983 0.5000; neighbours 6 O at 2.12–2.20 Å
V ×4 at 0.7828 0.5954 0.4573; neighbours 4 O at 1.67–1.74 Å
V ×4 at 0.7853 0.3845 0.9331; neighbours 5 O at 1.65–2.09 Å
O ×4 at 0.6091 0.5722 0.3635; neighbours 1 V at 1.74 Å, 1 Ti at 1.97 Å, 1 Mn at 2.20 Å
O ×4 at 0.8138 0.7858 0.4223; neighbours 2 V at 1.74–2.09 Å, 1 Mn at 2.12 Å
O ×4 at 0.6064 0.4215 0.9089; neighbours 1 Ti at 1.82 Å, 1 V at 1.88 Å, 1 Mn at 2.18 Å
O ×4 at 0.8395 0.4971 0.2563; neighbours 2 V at 1.67–1.96 Å
O ×4 at 0.8522 0.5334 0.7671; neighbours 2 V at 1.72–1.87 Å
O ×4 at 0.8769 0.2325 0.0429; neighbours 1 V at 1.65 Å, 1 Ti at 2.09 Å
Volume 244.1 Å³ per formula unit, formation energy -2.475 eV/atom